## Lowest-energy products of mixtures of solids, 0 K (computed, machine-learned potential)

Cr2Te3 + Er2Te3: no products of lower energy found

18 SmBr3 + 5 Lu ⟶ 5 LuBr3 + 3 Sm6Br13
Formation energies (kJ/mol): SmBr3 -828.6; Lu 0.0; LuBr3 -768.2; Sm6Br13 -4220.2.
ΔE = 5×(-768.2) + 3×(-4220.2) − 18×(-828.6) − 5×(0.0) ≈ -1587 ± 80 kJ/mol

RhCl3 + Au: no products of lower energy found

SnF4 + CdF2 ⟶ CdSnF6
Formation energies (kJ/mol): SnF4 -1246; CdF2 -705; CdSnF6 -2015.
ΔE = 1×(-2015) − 1×(-1246) − 1×(-705) = -64 ± 6 kJ/mol

GdCl3 + AsCl5: no products of lower energy found

3 MnSe + 2 Pm ⟶ 3 Mn + Pm2Se3
Formation energies (kJ/mol): MnSe -184.8; Pm 0.0; Mn 0.0; Pm2Se3 -1078.1.
ΔE = 3×(0.0) + 1×(-1078.1) − 3×(-184.8) − 2×(0.0) ≈ -524 ± 30 kJ/mol

---

CO2 + PtO2: no products of lower energy found

ReSe2 + HgSe: no products of lower energy found

AsCl5 + BaCl2: no products of lower energy found

TbBr3 + Pm ⟶ PmBr2 + TbBr
Formation energies (eV): TbBr3 -8.10; Pm 0.00; PmBr2 -6.07; TbBr -2.79.
ΔE = 1×(-6.07) + 1×(-2.79) − 1×(-8.10) − 1×(0.00) = -0.76 ± 0.1 eV

3 BCl3 + 5 In ⟶ 3 B + In5Cl9
Formation energies (eV): BCl3 -4.609; In 0.000; B 0.000; In5Cl9 -16.745.
ΔE = 3×(0.000) + 1×(-16.745) − 3×(-4.609) − 5×(0.000) ≈ -2.92 ± 0.3 eV

InBr3 + Gd ⟶ In + GdBr3
Formation energies (eV): InBr3 -3.95; Gd 0.00; In 0.00; GdBr3 -8.40.
ΔE = 1×(0.00) + 1×(-8.40) − 1×(-3.95) − 1×(0.00) = -4.45 ± 0.1 eV

5 ErI3 + 5 Nd ⟶ Er + Er4I5 + 5 NdI2
Formation energies (eV): ErI3 -6.023; Nd 0.000; Er 0.000; Er4I5 -10.162; NdI2 -4.534.
ΔE = 1×(0.000) + 1×(-10.162) + 5×(-4.534) − 5×(-6.023) − 5×(0.000) ≈ -2.72 ± 0.5 eV

Ac2S3 + NiS: no products of lower energy found

3 TcCl4 + 4 Al ⟶ 3 Tc + 4 AlCl3
Formation energies (eV): TcCl4 -4.031; Al 0.000; Tc 0.000; AlCl3 -7.366.
ΔE = 3×(0.000) + 4×(-7.366) − 3×(-4.031) − 4×(0.000) ≈ -17.37 ± 0.4 eV

IrF3 + YbF3: no products of lower energy found

---

4 SbI3 + 3 Zr ⟶ 4 Sb + 3 ZrI4   -236 ± 9 kcal/mol
AsF3 + SrF2: no products of lower energy found
Ho2Te3 + 2 Zr ⟶ 2 HoTe + Zr2Te   -7 ± 6 kcal/mol
NiI2 + LuI3: no products of lower energy found

---

2 XeF2 + Sn → 2 Xe + SnF4   -943 ± 13 kJ/mol
2 PbO2 + 4 Ta2O5 → O2 + 2 PbTa4O11   -42 ± 60 kJ/mol
2 CeTe2 + Sn → Ce2Te3 + SnTe   -11 ± 30 kJ/mol
EuTe + PuTe2: no products of lower energy found
BeSe + Gd2Se3: no products of lower energy found
AsI3 + Er → As + ErI3   -510 ± 10 kJ/mol

---

RuCl3 + BeCl2: no products of lower energy found

Tm2O3 + ThO2: no products of lower energy found

GaBr3 + InBr3: no products of lower energy found

---

SnS + Os: no products of lower energy found
PaBr5 + WBr4: no products of lower energy found